Crystal structures (computed, machine-learned potential, ±1.2 kcal/mol per atom)

### K2ReF6
Space group P-3m1 (No. 164), 9 atoms in the conventional cell
Cell: a = 5.815 Å, c = 4.498 Å
K ×2 at 0.6667 0.3333 0.7063; neighbours 12 F at 2.73–2.92 Å
Re ×1 at 0.0000 0.0000 0.0000; neighbours 6 F at 1.95 Å
F ×6 at 0.8360 0.1640 0.2314; neighbours 1 Re at 1.95 Å, 4 K at 2.73–2.92 Å
Volume 131.7 Å³ per formula unit, formation energy -555 kcal/mol
Same arrangement of atoms: K2GeF6, Rb2HfF6, Cs2IrF6, MgEu2H6

---

### Zr7Te8N4
Space group P1 (No. 1), 19 atoms in the conventional cell
Cell: a = 7.460 Å, b = 7.581 Å, c = 8.717 Å, α = 105.15 °, β = 102.63 °, γ = 97.96 °
Zr ×1 at 0.0423 0.9052 0.0890; neighbours 3 N at 1.92–2.22 Å, 4 Te at 3.06–3.70 Å
Zr ×1 at 0.2890 0.6683 0.8457; neighbours 1 N at 2.01 Å, 5 Te at 2.82–3.05 Å
Zr ×1 at 0.8200 0.6001 0.6466; neighbours 2 N at 2.03–2.44 Å, 5 Te at 2.93–3.20 Å
Zr ×1 at 0.7936 0.8794 0.3266; neighbours 3 N at 1.97–2.23 Å, 4 Te at 2.95–3.81 Å
Zr ×1 at 0.6454 0.3975 0.1780; neighbours 1 N at 2.05 Å, 5 Te at 2.81–3.09 Å
Zr ×1 at 0.1012 0.6242 0.3563; neighbours 2 N at 2.11–2.14 Å, 4 Te at 2.82–2.97 Å
Zr ×1 at 0.2635 0.0723 0.5940; neighbours 1 N at 2.16 Å, 6 Te at 2.86–3.27 Å
Te ×1 at 0.9160 0.0042 0.6899; neighbours 4 Zr at 2.91–3.70 Å
Te ×1 at 0.3590 0.0680 0.9564; neighbours 4 Zr at 2.86–3.09 Å
Te ×1 at 0.9652 0.2915 0.0910; neighbours 3 Zr at 2.81–3.06 Å
Te ×1 at 0.5715 0.4135 0.8198; neighbours 4 Zr at 3.05–3.09 Å
Te ×1 at 0.4631 0.7767 0.6030; neighbours 4 Zr at 2.87–3.14 Å
Te ×1 at 0.3913 0.6595 0.1745; neighbours 5 Zr at 2.82–3.47 Å
Te ×1 at 0.0853 0.3722 0.5472; neighbours 5 Zr at 2.85–3.81 Å
Te ×1 at 0.5655 0.2088 0.4056; neighbours 4 Zr at 2.85–3.27 Å
N ×1 at 0.7847 0.8591 0.0951; neighbours 2 Zr at 1.92–1.97 Å
N ×1 at 0.0257 0.6817 0.8621; neighbours 3 Zr at 2.01–2.21 Å
N ×1 at 0.1000 0.9042 0.3496; neighbours 4 Zr at 2.14–2.23 Å
N ×1 at 0.8217 0.6136 0.3698; neighbours 4 Zr at 2.05–2.44 Å
Volume 454.2 Å³ per formula unit, formation energy -435 kcal/mol

---

### Mn2Co3Ge
Space group P6_3/mmc (No. 194), 12 atoms in the conventional cell
Cell: a = 4.816 Å, c = 7.600 Å
Mn ×4 at 0.6667 0.3333 0.5661; neighbours 9 Co at 2.75–2.78 Å, 4 Mn at 2.79–2.96 Å, 3 Ge at 2.83 Å
Co ×6 at 0.6532 0.8266 0.7500; neighbours 4 Co at 2.31–2.51 Å, 2 Ge at 2.39 Å, 6 Mn at 2.75–2.78 Å
Ge ×2 at 0.0000 0.0000 0.5000; neighbours 6 Co at 2.39 Å, 6 Mn at 2.83 Å
Volume 76.3 Å³ per formula unit, formation energy -21 kcal/mol
Same arrangement of atoms: Hf2V3Ge, U2OsAl3, Ce2RuAl3, Zr2Co3Ga

---

### SmEr3Fe34
Space group P-6m2 (No. 187), 38 atoms in the conventional cell
Cell: a = 8.472 Å, c = 8.269 Å
Sm ×1 at 0.3333 0.6667 0.5000; neighbours 20 Fe at 2.95–3.21 Å
Er ×1 at 0.0000 0.0000 0.0000; neighbours 20 Fe at 2.94–3.19 Å
Er ×1 at 0.6667 0.3333 0.0000; neighbours 18 Fe at 2.97–3.27 Å, 2 Er at 4.13 Å
Er ×1 at 0.6667 0.3333 0.5000; neighbours 18 Fe at 2.97–3.29 Å, 2 Er at 4.13 Å
Fe ×2 at 0.3333 0.6667 0.1430; neighbours 13 Fe at 2.36–2.77 Å, 1 Sm at 2.95 Å
Fe ×2 at 0.0000 0.0000 0.3561; neighbours 13 Fe at 2.38–2.76 Å, 1 Er at 2.94 Å
Fe ×6 at 0.9964 0.4982 0.2663; neighbours 9 Fe at 2.44–2.67 Å, 2 Er at 3.10–3.27 Å, 1 Sm at 3.14 Å
Fe ×6 at 0.3350 0.1675 0.2321; neighbours 9 Fe at 2.44–2.66 Å, 3 Er at 3.10–3.29 Å
Fe ×6 at 0.6678 0.8339 0.2491; neighbours 10 Fe at 2.44–2.61 Å, 1 Er at 3.19 Å, 1 Sm at 3.21 Å
Fe ×6 at 0.6262 0.6622 0.0000; neighbours 11 Fe at 2.44–3.47 Å, 2 Er at 2.97–3.03 Å
Fe ×6 at 0.7089 0.0053 0.5000; neighbours 11 Fe at 2.42–3.49 Å, 1 Er at 2.97 Å, 1 Sm at 3.04 Å
Volume 514.0 Å³ per formula unit, formation energy 9 kcal/mol

Crystal structures (±0.7 kcal/mol per atom)

### Na4Co2O5
Space group P2_1/c (No. 14), 88 atoms in the conventional cell
Cell: a = 10.778 Å, b = 9.570 Å, c = 11.152 Å, β = 93.05 °
Na ×4 at 0.4726 0.3347 0.7503; neighbours 6 O at 2.32–2.73 Å
Na ×4 at 0.4300 0.1258 0.5436; neighbours 6 O at 2.26–2.67 Å
Na ×4 at 0.3972 0.6198 0.5475; neighbours 6 O at 2.42–2.64 Å
Na ×4 at 0.3263 0.5881 0.8322; neighbours 6 O at 2.29–2.77 Å
Na ×4 at 0.1825 0.3707 0.6710; neighbours 6 O at 2.33–2.76 Å
Na ×4 at 0.0948 0.8772 0.9736; neighbours 6 O at 2.36–2.77 Å
Na ×4 at 0.0668 0.3713 0.9346; neighbours 6 O at 2.33–2.85 Å
Na ×4 at 0.0298 0.0968 0.7475; neighbours 6 O at 2.34–2.64 Å
Co ×4 at 0.3366 0.0283 0.7728; neighbours 3 O at 1.74–1.92 Å, 1 Co at 2.51 Å
Co ×4 at 0.2685 0.1846 0.9372; neighbours 3 O at 1.76 Å, 1 Co at 2.51 Å
Co ×4 at 0.2299 0.9277 0.5564; neighbours 3 O at 1.74–1.85 Å, 1 Co at 2.54 Å
Co ×4 at 0.1647 0.7860 0.7345; neighbours 3 O at 1.74–1.92 Å, 1 Co at 2.54 Å
O ×4 at 0.4851 0.0929 0.7529; neighbours 1 Co at 1.74 Å, 5 Na at 2.29–2.52 Å
O ×4 at 0.3845 0.3672 0.5450; neighbours 1 Co at 1.76 Å, 5 Na at 2.36–2.65 Å
O ×4 at 0.3851 0.8774 0.5425; neighbours 1 Co at 1.76 Å, 5 Na at 2.26–2.73 Å
O ×4 at 0.2995 0.8594 0.8341; neighbours 2 Co at 1.81–1.92 Å, 4 Na at 2.56–2.77 Å
O ×4 at 0.2924 0.3434 0.8610; neighbours 1 Co at 1.77 Å, 5 Na at 2.36–2.62 Å
O ×4 at 0.2168 0.0860 0.6494; neighbours 2 Co at 1.85–1.92 Å, 4 Na at 2.35–2.85 Å
O ×4 at 0.1928 0.6250 0.6682; neighbours 1 Co at 1.74 Å, 5 Na at 2.29–2.64 Å
O ×4 at 0.1153 0.1275 0.9530; neighbours 1 Co at 1.76 Å, 5 Na at 2.40–2.50 Å
O ×4 at 0.1093 0.6152 0.9530; neighbours 1 Co at 1.74 Å, 5 Na at 2.33–2.77 Å
O ×4 at 0.0181 0.8529 0.7623; neighbours 1 Co at 1.75 Å, 5 Na at 2.33–2.51 Å
Volume 143.6 Å³ per formula unit, formation energy −354 kcal/mol

---

### V2Se2O13
Space group P-1 (No. 2), 34 atoms in the conventional cell
Cell: a = 6.777 Å, b = 9.685 Å, c = 10.193 Å, α = 102.86 °, β = 109.42 °, γ = 110.15 °
V ×2 at 0.6327 0.2918 0.6338; neighbours 4 O at 1.60–1.85 Å
V ×2 at 0.2060 0.2079 0.8667; neighbours 4 O at 1.60–1.84 Å
Se ×2 at 0.0684 0.2086 0.5373; neighbours 3 O at 1.70–1.74 Å
Se ×2 at 0.8196 0.2920 0.9638; neighbours 3 O at 1.70–1.74 Å
O ×2 at 0.0210 0.3502 0.4777; neighbours 1 Se at 1.70 Å
O ×2 at 0.6962 0.1491 0.0233; neighbours 1 Se at 1.70 Å
O ×2 at 0.6493 0.1950 0.7701; neighbours 1 Se at 1.74 Å, 1 V at 1.84 Å
O ×2 at 0.1881 0.3057 0.7310; neighbours 1 Se at 1.74 Å, 1 V at 1.84 Å
O ×2 at 0.3247 0.2467 0.5232; neighbours 1 Se at 1.71 Å, 1 V at 1.85 Å
O ×2 at 0.0547 0.2569 0.9769; neighbours 1 Se at 1.71 Å, 1 V at 1.84 Å
O ×2 at 0.5468 0.3773 0.3130; neighbours 1 O at 1.27 Å
O ×2 at 0.3581 0.1234 0.1894; neighbours 1 O at 1.27 Å
O ×2 at 0.7214 0.2142 0.5141; neighbours 1 V at 1.68 Å
O ×2 at 0.4896 0.2823 0.9872; neighbours 1 V at 1.67 Å
O ×2 at 0.8101 0.4762 0.7293; neighbours 1 V at 1.60 Å
O ×2 at 0.1014 0.0231 0.7703; neighbours 1 V at 1.60 Å
O ×2 at 0.3541 0.2511 0.2501; neighbours 2 O at 1.27 Å
Volume 273.9 Å³ per formula unit, formation energy −358 kcal/mol